## Crystal structures (calculated, from a machine-learned potential, ±0.05 eV per atom)

### Ni2AlSi
Space group Fm-3m (No. 225), 16 atoms in the conventional cell
Cell: a = 5.659 Å
Al ×4 at 0.0000 0.5000 0.5000; neighbours 8 Ni at 2.45 Å, 6 Si at 2.83 Å
Si ×4 at 0.0000 0.0000 0.5000; neighbours 8 Ni at 2.45 Å, 6 Al at 2.83 Å
Ni ×8 at 0.7500 0.2500 0.7500; neighbours 4 Si at 2.45 Å, 4 Al at 2.45 Å, 6 Ni at 2.83 Å
Volume 45.3 Å³ per formula unit, formation energy -2.12 eV per formula unit
Same arrangement of atoms: V2MnFe, Ti2TcRh, LiRh2Bi, ScAg2Ga

### Ni6AlSi
Space group P4/mmm (No. 123), 8 atoms in the conventional cell
Cell: a = 3.517 Å, c = 7.020 Å
Al ×1 at 0.0000 0.0000 0.0000; neighbours 12 Ni at 2.49–2.52 Å
Si ×1 at 0.0000 0.0000 0.5000; neighbours 12 Ni at 2.45–2.49 Å
Ni ×1 at 0.5000 0.5000 0.0000; neighbours 4 Al at 2.49 Å, 8 Ni at 2.52 Å
Ni ×1 at 0.5000 0.5000 0.5000; neighbours 8 Ni at 2.45 Å, 4 Si at 2.49 Å
Ni ×4 at 0.5000 0.0000 0.2571; neighbours 8 Ni at 2.45–2.52 Å, 2 Si at 2.45 Å, 2 Al at 2.52 Å
Volume 86.8 Å³ per formula unit, formation energy -3.53 eV per formula unit
Same arrangement of atoms: Ni6CuAl, Ni6GaSi, SrCaPb6, CrMnPt6

### SmNiAl4
Space group Cmcm (No. 63), 24 atoms in the conventional cell
Cell: a = 4.083 Å, b = 15.581 Å, c = 6.541 Å
Sm ×4 at 0.5000 0.1156 0.7500; neighbours 13 Al at 3.01–3.32 Å, 4 Ni at 3.22–3.69 Å, 4 Sm at 4.08–4.87 Å
Al ×4 at 0.0000 0.0000 0.5000; neighbours 6 Al at 2.88–2.98 Å, 4 Sm at 3.18 Å
Al ×4 at 0.0000 0.4227 0.7500; neighbours 1 Ni at 2.30 Å, 8 Al at 2.88–2.99 Å, 3 Sm at 3.01–3.32 Å
Al ×8 at 0.0000 0.1900 0.0519; neighbours 3 Ni at 2.38–2.48 Å, 6 Al at 2.59–2.99 Å, 3 Sm at 3.07–3.29 Å
Ni ×4 at 0.0000 0.2754 0.7500; neighbours 7 Al at 2.30–2.48 Å, 4 Sm at 3.22–3.69 Å
Volume 104.0 Å³ per formula unit, formation energy -3.54 eV per formula unit

* * *

## Crystal structure (±0.05 eV/atom)

SmNiAl
Space group Amm2 (No. 38), 24 atoms in the conventional cell
Cell: a = 8.623 Å, b = 5.443 Å, c = 9.198 Å
Sm ×4 at 0.2892 0.5000 0.1579; neighbours 5 Ni at 2.92–3.12 Å, 7 Al at 3.14–3.27 Å, 4 Sm at 3.15–3.63 Å
Sm ×4 at 0.1818 0.5000 0.8302; neighbours 7 Ni at 2.98–3.21 Å, 4 Sm at 3.14–3.28 Å, 5 Al at 3.16 Å
Al ×2 at 0.5000 0.5000 0.6593; neighbours 2 Ni at 2.56 Å, 4 Al at 2.64–2.70 Å, 6 Sm at 3.16–3.27 Å
Al ×4 at 0.5000 0.2454 0.9112; neighbours 2 Ni at 2.57 Å, 4 Al at 2.64–2.77 Å, 6 Sm at 3.16–3.24 Å
Al ×2 at 0.0000 0.5000 0.3654; neighbours 6 Ni at 2.49–2.85 Å, 6 Sm at 3.14–3.16 Å
Ni ×4 at 0.0000 0.7563 0.0949; neighbours 2 Al at 2.49–2.85 Å, 4 Ni at 2.65–2.79 Å, 6 Sm at 2.92–3.21 Å
Ni ×4 at 0.2615 0.5000 0.4935; neighbours 4 Al at 2.54–2.57 Å, 2 Ni at 2.78 Å, 6 Sm at 3.10–3.18 Å
Volume 54.0 Å³ per formula unit, formation energy -0.500 eV/atom